## Crystal structure (calculated, machine-learned potential, ±3 kJ/mol per atom)

BaEuInBiO6
Space group P-1 (No. 2), 20 atoms in the conventional cell
Cell: a = 5.782 Å, b = 6.129 Å, c = 8.329 Å, α = 89.45 °, β = 89.21 °, γ = 89.74 °
Ba ×2 at 0.9934 0.9525 0.7462; neighbours 10 O at 2.56–3.56 Å
Eu ×2 at 0.5319 0.4374 0.7436; neighbours 8 O at 2.30–3.11 Å
In ×1 at 0.5000 0.0000 0.0000; neighbours 6 O at 2.04–2.32 Å
In ×1 at 0.0000 0.5000 0.5000; neighbours 6 O at 2.08–2.33 Å
Bi ×1 at 0.0000 0.5000 0.0000; neighbours 6 O at 2.10–2.13 Å
Bi ×1 at 0.5000 0.0000 0.5000; neighbours 6 O at 2.29–2.32 Å
O ×2 at 0.2078 0.7683 0.0560; neighbours 1 Bi at 2.10 Å, 1 In at 2.25 Å, 1 Eu at 2.58 Å, 2 Ba at 2.64–3.08 Å
O ×2 at 0.3089 0.3249 0.4422; neighbours 1 In at 2.13 Å, 2 Eu at 2.30–2.93 Å, 1 Bi at 2.32 Å, 1 Ba at 2.93 Å
O ×2 at 0.2949 0.3128 0.0688; neighbours 1 Bi at 2.13 Å, 1 In at 2.32 Å, 2 Eu at 2.43–3.11 Å, 1 Ba at 2.78 Å
O ×2 at 0.2008 0.7720 0.4427; neighbours 1 In at 2.08 Å, 1 Bi at 2.29 Å, 1 Eu at 2.53 Å, 2 Ba at 2.56–3.00 Å
O ×2 at 0.4231 0.0714 0.7671; neighbours 1 In at 2.04 Å, 1 Bi at 2.31 Å, 1 Eu at 2.34 Å, 2 Ba at 2.60–3.38 Å
O ×2 at 0.1343 0.5172 0.7625; neighbours 1 Bi at 2.12 Å, 1 In at 2.33 Å, 1 Eu at 2.35 Å, 2 Ba at 2.79–3.56 Å
Volume 147.5 Å³ per formula unit, formation energy -2172 kJ/mol

* * *

## Crystal structure (±0.7 kcal/mol per atom)

Ba2EuBiO6
Space group Pn-3 (No. 201), 40 atoms in the conventional cell, origin choice 2
Cell: a = 8.617 Å
Ba ×2 at 0.2500 0.2500 0.2500; neighbours 12 O at 3.05 Å
Ba ×6 at 0.7500 0.7500 0.2500; neighbours 12 O at 2.81–3.28 Å
Eu ×4 at 0.0000 0.0000 0.0000; neighbours 6 O at 2.25 Å
Bi ×4 at 0.5000 0.5000 0.5000; neighbours 6 O at 2.08 Å
O ×24 at 0.9818 0.0200 0.2601; neighbours 1 Bi at 2.08 Å, 1 Eu at 2.25 Å, 4 Ba at 2.81–3.28 Å
Volume 159.9 Å³ per formula unit, formation energy -596 kcal/mol
Same arrangement of atoms: Ba2TbCeO6, Sr2PrGeO6, Ba2YNbO6, Ba2PrZrO6